Relaxed crystal structures (calculated, ±0.05 eV/atom)

### NbCoSn
Space group F-43m (No. 216), 12 atoms in the conventional cell
Cell: a = 6.162 Å
Nb ×4 at 0.5000 0.5000 0.5000
Co ×4 at 0.0000 0.0000 0.0000
Sn ×4 at 0.2500 0.7500 0.2500
Volume 58.5 Å³ per formula unit, formation energy 0.589 eV/atom

### K3AlTe3
Space group P2_1/c (No. 14), 28 atoms in the conventional cell
Cell: a = 8.551 Å, b = 13.660 Å, c = 11.045 Å, β = 127.37 °
K ×4 at 0.3662 0.3154 0.0757
K ×4 at 0.1688 0.9004 0.3977
K ×4 at 0.1354 0.6149 0.4765
Al ×4 at 0.5604 0.0656 0.1619
Te ×4 at 0.3321 0.3910 0.3655
Te ×4 at 0.1524 0.6895 0.1885
Te ×4 at 0.6367 0.5572 0.2324
Volume 256.3 Å³ per formula unit, formation energy -1.106 eV/atom

### Mo2OsB2
Space group Pnnm (No. 58), 20 atoms in the conventional cell
Cell: a = 7.523 Å, b = 9.553 Å, c = 3.072 Å
B ×4 at 0.6147 0.4607 0.0000
B ×4 at 0.6222 0.2671 0.0000
Mo ×4 at 0.3082 0.1307 0.0000
Mo ×4 at 0.0771 0.8608 0.0000
Os ×4 at 0.1186 0.3930 0.0000
Volume 55.2 Å³ per formula unit, formation energy -0.343 eV/atom

### Cr3Ga
Space group Pm-3n (No. 223), 8 atoms in the conventional cell
Cell: a = 4.625 Å
Cr ×6 at 0.7500 0.5000 0.0000
Ga ×2 at 0.5000 0.5000 0.5000
Volume 49.5 Å³ per formula unit, formation energy -0.068 eV/atom

### La3C2Br3
Space group C222_1 (No. 20), 128 atoms in the conventional cell
Cell: a = 11.466 Å, b = 17.050 Å, c = 17.072 Å
La ×4 at 0.0000 0.3395 0.2500
La ×8 at 0.2175 0.7355 0.6049
La ×8 at 0.7386 0.0143 0.3922
La ×8 at 0.9657 0.8581 0.5142
La ×8 at 0.0104 0.6261 0.4955
La ×4 at 0.0000 0.1229 0.2500
La ×8 at 0.2359 0.7442 0.8737
C ×8 at 0.2606 0.9018 0.0242
C ×8 at 0.2592 0.8432 0.9678
C ×8 at 0.9937 0.7795 0.6503
C ×8 at 0.0071 0.7204 0.9053
Br ×8 at 0.9876 0.2440 0.6329
Br ×8 at 0.2358 0.8836 0.5023
Br ×8 at 0.7563 0.1164 0.7409
Br ×8 at 0.0031 0.9935 0.3834
Br ×8 at 0.2683 0.8689 0.7409
Br ×8 at 0.5228 0.9946 0.1336
Volume 208.6 Å³ per formula unit, formation energy -1.443 eV/atom

### Na2Ti3O7
Space group P2_1/m (No. 11), 24 atoms in the conventional cell
Cell: a = 8.509 Å, b = 3.791 Å, c = 9.084 Å, β = 101.55 °
Na ×2 at 0.9982 0.7500 0.1567
Na ×2 at 0.1855 0.7500 0.5899
Ti ×2 at 0.5282 0.7500 0.2803
Ti ×2 at 0.7505 0.7500 0.6778
Ti ×2 at 0.6463 0.7500 0.9854
O ×2 at 0.4158 0.7500 0.0440
O ×2 at 0.3016 0.7500 0.3177
O ×2 at 0.5171 0.7500 0.7537
O ×2 at 0.8263 0.7500 0.9090
O ×2 at 0.9446 0.7500 0.6517
O ×2 at 0.2805 0.2500 0.8122
O ×2 at 0.3536 0.2500 0.5381
Volume 143.6 Å³ per formula unit, formation energy -3.008 eV/atom

### K3Bi2I9
Space group C2/c (No. 15), 56 atoms in the conventional cell
Cell: a = 8.015 Å, b = 14.411 Å, c = 20.921 Å, β = 96.58 °
K ×4 at 0.5000 0.4468 0.2500
K ×8 at 0.5213 0.2232 0.5655
Bi ×8 at 0.5460 0.1557 0.1554
I ×8 at 0.8144 0.4162 0.5483
I ×8 at 0.7621 0.2475 0.2824
I ×8 at 0.8946 0.1672 0.9133
I ×8 at 0.8428 0.0653 0.1107
I ×4 at 0.0000 0.4871 0.2500
Volume 600.1 Å³ per formula unit, formation energy -0.943 eV/atom

### LiCa2Ta3O10
Space group I-4m2 (No. 119), 32 atoms in the conventional cell
Cell: a = 3.891 Å, c = 27.319 Å
Li ×2 at 0.5000 0.0000 0.7500
Ca ×4 at 0.0000 0.0000 0.9177
Ta ×2 at 0.0000 0.0000 0.5000
Ta ×4 at 0.0000 0.0000 0.6545
O ×4 at 0.0000 0.0000 0.5711
O ×4 at 0.5000 0.0000 0.9997
O ×4 at 0.0000 0.5000 0.6380
O ×4 at 0.0000 0.0000 0.7196
O ×4 at 0.5000 0.0000 0.6396
Volume 206.8 Å³ per formula unit, formation energy -3.145 eV/atom